## Relaxed crystal structures (computed, ±0.07 eV per atom)

CrGaSe3
Space group Pnma (No. 62), 20 atoms in the conventional cell
Cell: a = 10.085 Å, b = 3.725 Å, c = 12.349 Å
Cr ×4 at 0.4034 0.7500 0.6105; neighbours 6 Se at 2.54–2.59 Å
Ga ×4 at 0.2695 0.2500 0.7945; neighbours 4 Se at 2.38–2.40 Å
Se ×4 at 0.9258 0.7500 0.0944; neighbours 1 Ga at 2.40 Å, 3 Cr at 2.54 Å
Se ×4 at 0.0840 0.2500 0.3202; neighbours 2 Ga at 2.40 Å, 1 Cr at 2.59 Å
Se ×4 at 0.2688 0.7500 0.1045; neighbours 1 Ga at 2.38 Å, 2 Cr at 2.55 Å
Volume 116.0 Å³ per formula unit, formation energy -3.75 eV per formula unit

Ba2MgZrTiO6
Space group Immm (No. 71), 22 atoms in the conventional cell
Cell: a = 5.770 Å, b = 5.961 Å, c = 9.227 Å
Ba ×4 at 0.0000 0.0000 0.3076; neighbours 12 O at 2.80–3.46 Å
Mg ×2 at 0.5000 0.5000 0.5000; neighbours 4 O at 1.98 Å
Zr ×2 at 0.5000 0.0000 0.0000; neighbours 6 O at 2.07–2.17 Å
Ti ×2 at 0.0000 0.5000 0.0000; neighbours 6 O at 2.08–2.44 Å
O ×4 at 0.0000 0.5000 0.2646; neighbours 1 Zr at 2.17 Å, 1 Ti at 2.44 Å, 4 Ba at 2.96–3.01 Å
O ×8 at 0.2613 0.7381 0.5000; neighbours 1 Mg at 1.98 Å, 1 Zr at 2.07 Å, 1 Ti at 2.08 Å, 4 Ba at 2.80–3.46 Å
Volume 158.7 Å³ per formula unit, formation energy -31.64 eV per formula unit

PuGa
Space group I4/mmm (No. 139), 16 atoms in the conventional cell
Cell: a = 6.519 Å, c = 8.173 Å
Pu ×4 at 0.0000 0.5000 0.7500; neighbours 8 Ga at 3.11 Å, 10 Pu at 3.29–4.61 Å
Pu ×4 at 0.5000 0.5000 0.1925; neighbours 8 Ga at 3.14 Å, 5 Pu at 3.15–3.29 Å
Ga ×8 at 0.7057 0.7057 0.5000; neighbours 2 Ga at 2.68 Å, 8 Pu at 3.11–3.15 Å
Volume 43.4 Å³ per formula unit, formation energy -1.09 eV per formula unit

KSnF3
Space group P-1 (No. 2), 40 atoms in the conventional cell
Cell: a = 7.958 Å, b = 9.854 Å, c = 10.178 Å, α = 80.35 °, β = 72.36 °, γ = 74.26 °
K ×2 at 0.5390 0.8802 0.3657; neighbours 10 F at 2.62–3.42 Å
K ×2 at 0.0514 0.8492 0.3941; neighbours 9 F at 2.65–3.38 Å
K ×2 at 0.7453 0.5107 0.4907; neighbours 8 F at 2.60–2.83 Å
K ×2 at 0.7425 0.0236 0.9879; neighbours 7 F at 2.60–2.97 Å
Sn ×2 at 0.5447 0.6207 0.1424; neighbours 4 F at 2.03–2.26 Å
Sn ×2 at 0.0283 0.6425 0.1291; neighbours 4 F at 2.03–2.22 Å
Sn ×2 at 0.2763 0.2513 0.2515; neighbours 4 F at 2.02–2.41 Å
Sn ×2 at 0.7952 0.2183 0.2570; neighbours 4 F at 2.02–2.41 Å
F ×2 at 0.3857 0.6886 0.3273; neighbours 1 Sn at 2.03 Å, 3 K at 2.65–2.66 Å
F ×2 at 0.5650 0.8250 0.0735; neighbours 1 Sn at 2.05 Å, 3 K at 2.60–3.05 Å
F ×2 at 0.9391 0.8553 0.1577; neighbours 1 Sn at 2.06 Å, 4 K at 2.73–3.22 Å
F ×2 at 0.0557 0.5959 0.3248; neighbours 1 Sn at 2.03 Å, 3 K at 2.69–2.79 Å
F ×2 at 0.7435 0.6469 0.2486; neighbours 2 Sn at 2.22–2.26 Å, 2 K at 2.60–2.66 Å
F ×2 at 0.2846 0.7086 0.0914; neighbours 2 Sn at 2.20 Å, 2 K at 2.60–3.38 Å
F ×2 at 0.2292 0.0565 0.2590; neighbours 1 Sn at 2.04 Å, 3 K at 2.69–2.99 Å
F ×2 at 0.2605 0.2238 0.4557; neighbours 1 Sn at 2.02 Å, 3 K at 2.67–2.75 Å
F ×2 at 0.0456 0.7087 0.6446; neighbours 2 Sn at 2.15–2.41 Å, 2 K at 2.64–2.68 Å
F ×2 at 0.4486 0.8687 0.7653; neighbours 2 Sn at 2.16–2.41 Å, 2 K at 2.62–2.73 Å
F ×2 at 0.2310 0.9226 0.5730; neighbours 1 Sn at 2.02 Å, 4 K at 2.69–3.25 Å
F ×2 at 0.4119 0.6380 0.6364; neighbours 1 Sn at 2.02 Å, 3 K at 2.69–3.42 Å
Volume 91.1 Å³ per formula unit, formation energy -13.41 eV per formula unit

AlOF3
Space group I4mm (No. 107), 10 atoms in the conventional cell
Cell: a = 3.539 Å, c = 8.989 Å
Al ×2 at 0.5000 0.5000 0.4785; neighbours 5 F at 1.69–1.79 Å, 1 O at 2.15 Å
O ×2 at 0.0000 0.0000 0.2173; neighbours 1 Al at 2.15 Å
F ×4 at 0.5000 0.0000 0.0071; neighbours 2 Al at 1.79 Å
F ×2 at 0.5000 0.5000 0.2904; neighbours 1 Al at 1.69 Å
Volume 56.3 Å³ per formula unit, formation energy -12.57 eV per formula unit

C6H19N7O4
Space group P-1 (No. 2), 72 atoms in the conventional cell
Cell: a = 7.268 Å, b = 9.838 Å, c = 10.957 Å, α = 105.62 °, β = 103.10 °, γ = 110.60 °
H ×2 at 0.3827 0.3981 0.5676; neighbours 1 N at 1.02 Å
H ×2 at 0.6361 0.4867 0.6915; neighbours 1 N at 1.01 Å
H ×2 at 0.4645 0.2780 0.8938; neighbours 1 N at 1.02 Å
H ×2 at 0.6810 0.4197 0.8791; neighbours 1 N at 1.01 Å
H ×2 at 0.9707 0.2569 0.1661; neighbours 1 N at 1.01 Å
H ×2 at 0.9540 0.6181 0.0453; neighbours 1 N at 1.01 Å
H ×2 at 0.9472 0.6300 0.3679; neighbours 1 N at 1.01 Å
H ×2 at 0.0468 0.4894 0.3649; neighbours 1 N at 1.02 Å
H ×2 at 0.8732 0.0412 0.9236; neighbours 1 C at 1.09 Å
H ×2 at 0.7538 0.0449 0.7654; neighbours 1 C at 1.09 Å
H ×2 at 0.6603 0.0933 0.8993; neighbours 1 C at 1.09 Å
H ×2 at 0.3418 0.6541 0.6387; neighbours 1 C at 1.09 Å
H ×2 at 0.5395 0.7788 0.5965; neighbours 1 C at 1.09 Å
H ×2 at 0.3465 0.8349 0.6364; neighbours 1 C at 1.09 Å
H ×2 at 0.4393 0.6580 0.8397; neighbours 1 C at 1.10 Å
H ×2 at 0.8454 0.0571 0.1410; neighbours 1 N at 1.01 Å
H ×2 at 0.0867 0.1373 0.4880; neighbours 1 N at 1.02 Å
H ×2 at 0.9205 0.9868 0.3311; neighbours 1 N at 1.01 Å
H ×2 at 0.8967 0.7038 0.1876; neighbours 1 N at 1.01 Å
C ×2 at 0.4018 0.3232 0.7231; neighbours 1 O at 1.26 Å, 2 N at 1.34 Å
C ×2 at 0.0441 0.2142 0.3358; neighbours 1 O at 1.26 Å, 2 N at 1.34 Å
C ×2 at 0.0034 0.5395 0.1964; neighbours 1 O at 1.26 Å, 2 N at 1.34 Å
C ×2 at 0.7251 0.0182 0.8512; neighbours 3 H at 1.09 Å, 1 N at 1.45 Å
C ×2 at 0.4435 0.7757 0.6599; neighbours 3 H at 1.09 Å, 1 N at 1.45 Å
C ×2 at 0.5568 0.7813 0.8880; neighbours 1 H at 1.10 Å, 1 O at 1.24 Å, 1 N at 1.33 Å
N ×2 at 0.4823 0.4106 0.6561; neighbours 2 H at 1.01 Å, 1 C at 1.34 Å
N ×2 at 0.5284 0.3407 0.8417; neighbours 2 H at 1.01 Å, 1 C at 1.34 Å
N ×2 at 0.9378 0.1711 0.2037; neighbours 2 H at 1.01 Å, 1 C at 1.34 Å
N ×2 at 0.0233 0.1010 0.3857; neighbours 2 H at 1.01 Å, 1 C at 1.35 Å
N ×2 at 0.9515 0.6320 0.1399; neighbours 2 H at 1.01 Å, 1 C at 1.34 Å
N ×2 at 0.9897 0.5504 0.3187; neighbours 2 H at 1.01 Å, 1 C at 1.34 Å
N ×2 at 0.5782 0.8534 0.8021; neighbours 3 C at 1.33–1.45 Å
O ×2 at 0.2092 0.2278 0.6761; neighbours 1 C at 1.26 Å
O ×2 at 0.1606 0.3565 0.4112; neighbours 1 C at 1.26 Å
O ×2 at 0.0640 0.4441 0.1368; neighbours 1 C at 1.26 Å
O ×2 at 0.6583 0.8437 0.0119; neighbours 1 C at 1.24 Å
Volume 329.9 Å³ per formula unit, formation energy -16.15 eV per formula unit


## Relaxed crystal structure (±0.7 kcal/mol per atom)

ZnMnGa4Se8
Space group P-4 (No. 81), 14 atoms in the conventional cell
Cell: a = 5.571 Å, c = 10.839 Å
Mn ×1 at 0.5000 0.5000 0.5000; neighbours 4 Se at 2.53 Å
Zn ×1 at 0.0000 0.0000 0.0000; neighbours 4 Se at 2.47 Å
Ga ×2 at 0.5000 0.0000 0.7525; neighbours 4 Se at 2.41 Å
Ga ×1 at 0.5000 0.5000 0.0000; neighbours 4 Se at 2.41 Å
Ga ×1 at 0.0000 0.0000 0.5000; neighbours 4 Se at 2.41 Å
Se ×4 at 0.2424 0.7329 0.8673; neighbours 2 Ga at 2.41 Å, 1 Zn at 2.47 Å
Se ×4 at 0.7482 0.2283 0.3628; neighbours 2 Ga at 2.41 Å, 1 Mn at 2.53 Å
Volume 336.4 Å³ per formula unit, formation energy −266 kcal/mol


## Mixtures of solids and their lowest-energy products at 0 K

Ga2Se3 + Pb = 2 GaSe + PbSe   -0.14 ± 0.2 eV
SnI2 + Mn = Sn + MnI2   -1.14 ± 0.08 eV
TlF3 + Pr = Tl + PrF3   -10.01 ± 0.1 eV
NdBr3 + LiBr: no products of lower energy found
La2Se3 + SiSe2: no products of lower energy found
AlF3 + ReF7: no products of lower energy found
CdCl2 + W: no products of lower energy found
LaCl3 + Co: no products of lower energy found
AlF3 + RuF3: no products of lower energy found
Na2Se + ThSe2: no products of lower energy found


## Isostructural Z3Ga2Si3O12, Z = Mg, Ca and Sr, Ia-3d (No. 230) (±0.03 eV/atom)

| compound | a (Å) | volume per formula unit (Å³) | Z–O distance (Å) | energy of formation (eV/atom) |
| --- | --- | --- | --- | --- |
| Mg3Ga2Si3O12 | 11.536 | 191.9 | 2.21 | -2.944 |
| Ca3Ga2Si3O12 | 11.937 | 212.6 | 2.34 | -3.149 |
| Sr3Ga2Si3O12 | 12.229 | 228.6 | 2.43 | -3.068 |


## Crystal structures of LiGaSi2O6 (±1.5 kcal/mol)

A) P2_1/c, 99.3 Å³ per formula unit, energy above the lowest 0.0 kcal/mol; a = 9.123 Å, b = 8.558 Å, c = 5.207 Å, β = 102.4 °
   Li: 5 O at 2.04–2.30 Å
   Ga: 6 O at 1.89–2.08 Å
   Si: 4 O at 1.59–1.64 Å
   O: 1 to 2 Si at 1.59–1.64 Å, 0 to 2 Ga at 1.89–2.08 Å, 0 to 1 Li at 2.04–2.30 Å
B) C2/c, 100.2 Å³ per formula unit, energy above the lowest 0.3 kcal/mol; a = 9.512 Å, b = 8.552 Å, c = 5.253 Å, β = 110.3 °
   Li: 4 O at 2.03–2.14 Å
   Ga: 6 O at 1.89–2.08 Å
   Si: 4 O at 1.59–1.64 Å
   O: 1 to 2 Si at 1.59–1.64 Å, 0 to 2 Ga at 1.89–2.08 Å, 0 to 1 Li at 2.03–2.14 Å


## Crystal structures of Mg6GaSi (±5 kJ/mol)

a) Amm2, 160.8 Å³ per formula unit, energy above the lowest 0.0 kJ/mol
   Mg: 2 Si at 3.01–3.07 Å, 2 Ga at 3.02–3.06 Å, 8 Mg at 3.03–3.19 Å
   Mg: 8 Mg at 2.98–3.21 Å, 2 Si at 3.01 Å, 2 Ga at 3.02 Å
   Mg: 10 Mg at 2.98–3.19 Å, 2 Si at 2.98 Å
   Mg: 2 Ga at 2.99 Å, 10 Mg at 2.99–3.19 Å
   Ga: 10 Mg at 2.99–3.06 Å
   Si: 10 Mg at 2.98–3.07 Å

b) Amm2, 161.3 Å³ per formula unit, energy above the lowest 0.8 kJ/mol
   Mg: 8 Mg at 2.96–3.23 Å, 2 Ga at 2.99 Å, 2 Si at 2.99–3.09 Å
   Mg: 10 Mg at 3.01–3.15 Å, 2 Si at 3.02 Å
   Mg: 8 Mg at 2.91–3.23 Å, 2 Si at 2.97 Å, 2 Ga at 3.01–3.07 Å
   Mg: 10 Mg at 3.00–3.15 Å, 2 Ga at 3.02 Å
   Ga: 10 Mg at 2.99–3.07 Å
   Si: 10 Mg at 2.97–3.09 Å